Relaxed crystal structure (calculated, ±0.05 eV per atom)

SmPt2
Space group Fd-3m (No. 227), 24 atoms in the conventional cell, origin choice 2
Cell: a = 7.639 Å
Sm ×8 at 0.3750 0.3750 0.8750
Pt ×16 at 0.0000 0.7500 0.2500
Volume 55.7 Å³ per formula unit, formation energy -3.32 eV per formula unit
Same arrangement of atoms: BaPt2, GdFe2, GdNi2, CeFe2

* * *

Relaxed crystal structures

### CsVN2
Space group Fd-3m (No. 227), 32 atoms in the conventional cell, origin choice 2
Cell: a = 8.323 Å
Cs ×8 at 0.1250 0.1250 0.1250
V ×8 at 0.1250 0.1250 0.6250
N ×16 at 0.0000 0.0000 0.5000
Volume 72.1 Å³ per formula unit, formation energy -2.85 eV per formula unit
Same arrangement of atoms: CsScO2, RbFeO2, CsAlO2, KAlO2

### Tb5Bi3
Space group Pnma (No. 62), 32 atoms in the conventional cell
Cell: a = 11.887 Å, b = 9.469 Å, c = 8.171 Å
Tb ×8 at 0.4356 0.0594 0.8106
Tb ×4 at 0.2706 0.2500 0.1769
Tb ×4 at 0.4960 0.2500 0.4801
Tb ×4 at 0.2091 0.2500 0.6623
Bi ×4 at 0.0264 0.2500 0.3991
Bi ×8 at 0.1753 0.0069 0.9368
Volume 229.9 Å³ per formula unit, formation energy -7.12 eV per formula unit